Relaxed crystal structures (calculated, from a machine-learned potential, ±0.05 eV per atom)

Mn7SiO12
Space group I4_1/acd (No. 142), 160 atoms in the conventional cell, origin choice 2
Cell: a = 9.400 Å, c = 18.660 Å
Mn ×16 at 0.9661 0.0000 0.2500
Mn ×16 at 0.2500 0.7500 0.2500
Mn ×16 at 0.7328 0.4828 0.8750
Mn ×8 at 0.0000 0.2500 0.1250
Si ×8 at 0.5000 0.7500 0.8750
O ×32 at 0.1059 0.9000 0.3042
O ×32 at 0.1157 0.3288 0.3247
O ×32 at 0.1755 0.3940 0.1928
Volume 206.1 Å³ per formula unit, formation energy -45.08 eV per formula unit

HBr
Space group Fmm2 (No. 42), 8 atoms in the conventional cell
Cell: a = 5.810 Å, b = 5.864 Å, c = 5.547 Å
H ×4 at 0.5000 0.5000 0.1212
Br ×4 at 0.5000 0.0000 0.8773
Volume 47.2 Å³ per formula unit, formation energy -0.53 eV per formula unit

Sr2Ga2O5
Space group Pbca (No. 61), 72 atoms in the conventional cell
Cell: a = 9.598 Å, b = 10.678 Å, c = 9.937 Å
Sr ×8 at 0.4942 0.7495 0.9942
Sr ×8 at 0.2517 0.7275 0.7542
Ga ×8 at 0.2334 0.5043 0.0335
Ga ×8 at 0.4625 0.5302 0.2636
O ×8 at 0.5108 0.6927 0.2334
O ×8 at 0.3920 0.4387 0.1188
O ×8 at 0.2440 0.6741 0.0130
O ×8 at 0.0904 0.4380 0.1408
O ×8 at 0.1934 0.4321 0.8710
Volume 127.3 Å³ per formula unit, formation energy -24.69 eV per formula unit

Sr3Ca5Mn7TiO24
Space group P1 (No. 1), 40 atoms in the conventional cell
Cell: a = 7.514 Å, b = 7.517 Å, c = 7.519 Å, α = 90.06 °, β = 90.09 °, γ = 90.05 °
Sr ×1 at 0.2552 0.2586 0.7526
Sr ×1 at 0.2578 0.7599 0.7501
Sr ×1 at 0.7578 0.7630 0.7494
Ca ×1 at 0.2350 0.2324 0.2506
Ca ×1 at 0.2362 0.7374 0.2477
Ca ×1 at 0.7667 0.2603 0.7513
Ca ×1 at 0.7337 0.2370 0.2495
Ca ×1 at 0.7412 0.7332 0.2470
Ti ×1 at 0.4986 0.4982 0.4960
Mn ×1 at 0.5003 0.0001 0.0031
Mn ×1 at 0.4995 0.4985 0.0022
Mn ×1 at 0.5004 0.9997 0.4956
Mn ×1 at 0.9965 0.0009 0.0034
Mn ×1 at 0.9990 0.4974 0.0034
Mn ×1 at 0.9966 0.0009 0.4962
Mn ×1 at 0.9992 0.4974 0.4962
O ×1 at 0.2500 0.9722 0.0377
O ×1 at 0.2509 0.5288 0.9768
O ×1 at 0.2496 0.9704 0.4616
O ×1 at 0.2471 0.5257 0.5211
O ×1 at 0.7499 0.0381 0.9706
O ×1 at 0.7519 0.4685 0.0360
O ×1 at 0.7502 0.0390 0.5298
O ×1 at 0.7550 0.4703 0.4685
O ×1 at 0.4754 0.0216 0.7507
O ×1 at 0.5283 0.4712 0.7541
O ×1 at 0.5434 0.9741 0.2498
O ×1 at 0.4778 0.5315 0.2458
O ×1 at 0.0244 0.9841 0.7502
O ×1 at 0.9717 0.5132 0.7508
O ×1 at 0.9669 0.0314 0.2498
O ×1 at 0.0396 0.4805 0.2499
O ×1 at 0.4690 0.2498 0.0385
O ×1 at 0.5302 0.7505 0.9800
O ×1 at 0.4714 0.2456 0.4663
O ×1 at 0.5266 0.7537 0.5177
O ×1 at 0.0285 0.2509 0.9844
O ×1 at 0.9699 0.7517 0.0293
O ×1 at 0.0303 0.2505 0.5163
O ×1 at 0.9682 0.7517 0.4699
Volume 424.7 Å³ per formula unit, formation energy -105.61 eV per formula unit

Li2SnS2O8
Space group Pbca (No. 61), 104 atoms in the conventional cell
Cell: a = 9.163 Å, b = 9.626 Å, c = 16.225 Å
Li ×8 at 0.0673 0.8268 0.4392
Li ×8 at 0.1758 0.3876 0.3635
Sn ×8 at 0.1784 0.5480 0.1493
S ×8 at 0.0749 0.6490 0.7468
S ×8 at 0.1667 0.1230 0.4627
O ×8 at 0.0096 0.1390 0.4412
O ×8 at 0.9852 0.4188 0.3255
O ×8 at 0.0039 0.9039 0.3240
O ×8 at 0.0564 0.8001 0.7448
O ×8 at 0.1765 0.3451 0.0517
O ×8 at 0.2141 0.5202 0.9482
O ×8 at 0.2321 0.6128 0.7538
O ×8 at 0.2559 0.2179 0.4137
Volume 178.9 Å³ per formula unit, formation energy -23.94 eV per formula unit

Na2PtO2
Space group Immm (No. 71), 10 atoms in the conventional cell
Cell: a = 3.114 Å, b = 4.543 Å, c = 9.499 Å
Na ×4 at 0.0000 0.5000 0.6779
Pt ×2 at 0.5000 0.0000 0.5000
O ×4 at 0.5000 0.5000 0.8602
Volume 67.2 Å³ per formula unit, formation energy -6.20 eV per formula unit